# Crystal structure (computed, from a machine-learned potential, ±0.03 eV/atom)

Sm2I2F
Space group Pmm2 (No. 25), 5 atoms in the conventional cell
Cell: a = 4.241 Å, b = 4.703 Å, c = 7.359 Å
Sm ×1 at 0.5000 0.0000 0.3281; neighbours 1 F at 2.43 Å, 6 I at 3.35 Å
Sm ×1 at 0.0000 0.0000 0.8415; neighbours 2 F at 2.41 Å, 6 I at 3.42–3.45 Å
I ×1 at 0.5000 0.5000 0.6544; neighbours 6 Sm at 3.36–3.45 Å
I ×1 at 0.0000 0.5000 0.1787; neighbours 6 Sm at 3.35–3.42 Å
F ×1 at 0.5000 0.0000 0.9973; neighbours 3 Sm at 2.41–2.43 Å
Volume 146.8 Å³ per formula unit, formation energy -2.271 eV/atom


# Crystal structures (±3 kJ/mol per atom)

Sr2I2F
Space group C2/m (No. 12), 10 atoms in the conventional cell
Cell: a = 13.115 Å, b = 6.238 Å, c = 5.659 Å, β = 90.68 °
Sr ×4 at 0.6277 0.5000 0.7425; neighbours 1 F at 2.23 Å, 4 I at 3.34–3.48 Å
I ×4 at 0.7189 0.0000 0.7513; neighbours 4 Sr at 3.34–3.48 Å
F ×2 at 0.5000 0.5000 0.0000; neighbours 2 Sr at 2.23 Å
Volume 231.5 Å³ per formula unit, formation energy −1044 kJ/mol

Tm2I2F
Space group Cm (No. 8), 10 atoms in the conventional cell
Cell: a = 6.922 Å, b = 3.995 Å, c = 10.566 Å, β = 102.37 °
Tm ×2 at 0.5835 0.0000 0.8485; neighbours 1 F at 2.32 Å, 3 I at 3.09 Å
Tm ×2 at 0.8374 0.5000 0.1153; neighbours 3 F at 2.35 Å, 3 I at 3.08 Å
I ×2 at 0.5691 0.5000 0.3138; neighbours 3 Tm at 3.08 Å
I ×2 at 0.8515 0.0000 0.6491; neighbours 3 Tm at 3.09 Å
F ×2 at 0.6570 0.0000 0.0732; neighbours 4 Tm at 2.32–2.35 Å
Volume 142.7 Å³ per formula unit, formation energy −929 kJ/mol

XeIF7
Space group I4/m (No. 87), 36 atoms in the conventional cell
Cell: a = 7.515 Å, c = 10.716 Å
Xe ×4 at 0.0000 0.5000 0.5000; neighbours 2 F at 2.01 Å
I ×4 at 0.5000 0.5000 0.2095; neighbours 5 F at 1.83–1.88 Å
F ×8 at 0.7485 0.9003 0.5000; neighbours 1 Xe at 2.01 Å
F ×4 at 0.0000 0.0000 0.1199; neighbours 1 I at 1.83 Å
F ×16 at 0.9387 0.7611 0.2600; neighbours 1 I at 1.88 Å
Volume 151.3 Å³ per formula unit, formation energy −1070 kJ/mol

Yb2I2F
Space group P-4m2 (No. 115), 5 atoms in the conventional cell
Cell: a = 4.037 Å, c = 8.802 Å
Yb ×2 at 0.0000 0.5000 0.1469; neighbours 2 F at 2.40 Å, 4 I at 3.25 Å
I ×2 at 0.0000 0.5000 0.6760; neighbours 4 Yb at 3.25 Å
F ×1 at 0.5000 0.5000 0.0000; neighbours 4 Yb at 2.40 Å
Volume 143.4 Å³ per formula unit, formation energy −1035 kJ/mol
Same arrangement of atoms: Ca2HBr2